Crystal structures of Ca3BiSb (calculated, ±7 meV/atom)

a) P1, 200.8 Å³ per formula unit, energy above the lowest 0 meV/atom; a = 5.121 Å, b = 5.252 Å, c = 7.464 Å, α = 89.9 °, β = 89.7 °, γ = 90.0 °
   Ca (0.503, 0.899, 0.903): 2 Sb at 3.20 Å, 2 Bi at 3.27 Å, 2 Ca at 3.73 Å
   Ca (0.499, 0.900, 0.404): 2 Sb at 3.13 Å, 2 Bi at 3.18 Å, 6 Ca at 3.67–3.73 Å
   Ca (0.999, 0.400, 0.389): 2 Sb at 3.13 Å, 2 Bi at 3.19 Å, 4 Ca at 3.67 Å
   Bi (0.498, 0.400, 0.643): 6 Ca at 3.18–3.27 Å
   Sb (0.001, 0.901, 0.161): 6 Ca at 3.13–3.20 Å

b) P1, 201.2 Å³ per formula unit, energy above the lowest 97 meV/atom; a = 5.489 Å, b = 6.047 Å, c = 6.089 Å, α = 84.4 °, β = 89.8 °, γ = 90.0 °
   Ca (0.501, 0.999, 0.507): 2 Sb at 3.01–3.05 Å, 5 Ca at 3.48–4.39 Å, 2 Bi at 3.52 Å
   Ca (1.000, 0.436, 0.655): 2 Sb at 2.96 Å, 2 Bi at 3.24–3.34 Å, 5 Ca at 3.71–4.39 Å
   Ca (0.499, 0.643, 0.991): 2 Sb at 3.00–3.34 Å, 2 Bi at 3.28 Å, 4 Ca at 3.48–3.98 Å
   Bi (0.999, 0.924, 0.870): 6 Ca at 3.24–3.53 Å
   Sb (0.501, 0.498, 0.476): 6 Ca at 2.96–3.34 Å